## Fe4Ti2O9 polymorphs (calculated, machine-learned potential, ±7 meV/atom)

A) Cc, 152.3 Å³ per formula unit, energy above the lowest 6 meV/atom
   Ti: 6 O at 1.83–2.18 Å
   Fe: 6 O at 1.94–2.17 Å
   O: 2 to 3 Fe at 1.94–2.17 Å, 1 to 2 Ti at 1.83–2.18 Å

B) P1, 152.6 Å³ per formula unit, energy above the lowest 0 meV/atom
   Ti: 6 O at 1.85–2.13 Å, 0 to 1 Fe at 2.84 Å
   Fe: 6 O at 1.93–2.20 Å, 0 to 1 Ti at 2.84 Å
   O: 2 to 3 Fe at 1.93–2.20 Å, 1 to 2 Ti at 1.85–2.13 Å

C) P1, 152.2 Å³ per formula unit, energy above the lowest 4 meV/atom
   Ti: 6 O at 1.84–2.17 Å
   Fe: 6 O at 1.93–2.18 Å
   O: 1 to 2 Ti at 1.84–2.17 Å, 2 to 3 Fe at 1.93–2.18 Å

## Fe4Zn9 polymorphs

A) I-43m, 177.3 Å³ per formula unit, energy above the lowest 0 meV/atom; a = 8.918 Å
   Zn: 3 to 4 Fe at 2.57–2.68 Å, 7 Zn at 2.57–2.78 Å
   Fe: 3 to 6 Fe at 2.46–2.56 Å, 6 to 9 Zn at 2.57–2.68 Å
B) Cm, 176.6 Å³ per formula unit, energy above the lowest 77 meV/atom; a = 8.883 Å, b = 12.589 Å, c = 7.700 Å, β = 124.9 °
   Zn: 6 to 10 Zn at 2.54–2.95 Å, 3 to 7 Fe at 2.53–3.26 Å
   Fe: 2 to 6 Fe at 2.47–3.14 Å, 6 to 10 Zn at 2.53–3.26 Å

## Fe5O2F8 polymorphs (±10 kJ/mol)

a) P1, 172.2 Å³ per formula unit, relative energy 17.2 kJ/mol
   Fe: 1 to 2 O at 1.81–2.01 Å, 4 to 5 F at 1.96–2.21 Å
   O: 3 Fe at 1.81–2.01 Å
   F: 3 Fe at 1.96–2.21 Å

b) P1, 171.9 Å³ per formula unit, relative energy 36.0 kJ/mol
   Fe: 1 to 2 O at 1.79–2.05 Å, 4 to 5 F at 1.94–2.21 Å
   O: 3 Fe at 1.79–2.05 Å
   F: 3 Fe at 1.94–2.21 Å

c) P1, 172.8 Å³ per formula unit, relative energy 19.9 kJ/mol
   Fe: 1 to 2 O at 1.79–2.02 Å, 4 to 5 F at 1.93–2.21 Å
   O: 3 Fe at 1.79–2.02 Å
   F: 3 Fe at 1.93–2.21 Å

d) P1, 172.2 Å³ per formula unit, relative energy 0.7 kJ/mol
   Fe: 1 to 2 O at 1.84–1.97 Å, 4 to 5 F at 1.95–2.19 Å
   O: 3 Fe at 1.84–1.97 Å
   F: 3 Fe at 1.95–2.19 Å

e) Pc, 172.5 Å³ per formula unit, relative energy 0.0 kJ/mol
   Fe: 1 to 2 O at 1.84–1.96 Å, 4 to 5 F at 1.97–2.29 Å
   O: 3 Fe at 1.84–1.96 Å
   F: 3 Fe at 1.97–2.29 Å

f) P1, 172.9 Å³ per formula unit, relative energy 14.0 kJ/mol
   Fe: 1 to 2 O at 1.82–1.97 Å, 4 to 5 F at 1.95–2.21 Å
   O: 3 Fe at 1.82–1.97 Å
   F: 3 Fe at 1.95–2.21 Å

g) P1, 172.4 Å³ per formula unit, relative energy 4.2 kJ/mol
   Fe: 1 to 2 O at 1.82–2.02 Å, 4 to 5 F at 1.95–2.21 Å
   O: 3 Fe at 1.82–2.02 Å
   F: 3 Fe at 1.95–2.21 Å

h) P1, 171.9 Å³ per formula unit, relative energy 12.3 kJ/mol
   Fe: 0 to 2 O at 1.81–2.02 Å, 4 to 6 F at 1.94–2.18 Å
   O: 3 Fe at 1.81–2.02 Å
   F: 3 Fe at 1.94–2.18 Å